Relaxed crystal structures (computed, ±1.2 kcal/mol per atom)

### HfReSi
Space group P-62m (No. 189), 9 atoms in the conventional cell
Cell: a = 6.906 Å, c = 3.390 Å
Hf ×3 at 0.4036 0.4036 0.5000; neighbours 5 Si at 2.70–2.79 Å, 6 Re at 2.90–2.97 Å, 6 Hf at 3.39–3.64 Å
Re ×3 at 0.7447 0.7447 0.0000; neighbours 4 Si at 2.45–2.61 Å, 6 Hf at 2.90–2.97 Å, 4 Re at 3.05–3.39 Å
Si ×2 at 0.6667 0.3333 0.0000; neighbours 3 Re at 2.61 Å, 6 Hf at 2.70 Å
Si ×1 at 0.0000 0.0000 0.5000; neighbours 6 Re at 2.45 Å, 3 Hf at 2.79 Å
Volume 46.7 Å³ per formula unit, formation energy -56 kcal/mol
Same arrangement of atoms: NbReSi, ZrReSi

### Ca10Mg3La6Ti13O48
Space group P1 (No. 1), 80 atoms in the conventional cell
Cell: a = 5.430 Å, b = 5.485 Å, c = 30.863 Å, α = 89.93 °, β = 89.96 °, γ = 89.89 °
Ca: neighbours 9 to 10 O at 2.31–3.15 Å
La: neighbours 12 O at 2.34–3.36 Å
Mg: neighbours 6 O at 2.01–2.14 Å
Ti: neighbours 6 O at 1.81–2.21 Å
O: neighbours 1 to 2 Ti at 1.81–2.21 Å, 0 to 4 Ca at 2.31–3.15 Å, 0 to 4 La at 2.34–3.36 Å, 0 to 1 Mg at 2.01–2.14 Å
Volume 919.2 Å³ per formula unit, formation energy -6461 kcal/mol